# Crystal structures (calculated, from a machine-learned potential, ±1.2 kcal/mol per atom)

MgY2Se4
Space group I-42d (No. 122), 28 atoms in the conventional cell
Cell: a = 8.458 Å, c = 8.857 Å
Y ×8 at 0.7500 0.8745 0.3750; neighbours 8 Se at 2.80–3.18 Å
Mg ×4 at 0.5000 0.5000 0.5000; neighbours 4 Se at 2.69 Å
Se ×16 at 0.8048 0.9336 0.6884; neighbours 1 Mg at 2.69 Å, 4 Y at 2.80–3.18 Å
Volume 158.4 Å³ per formula unit, formation energy -311 kcal/mol

MgH2
Space group Pa-3 (No. 205), 12 atoms in the conventional cell
Cell: a = 4.764 Å
Mg ×4 at 0.5000 0.5000 0.0000; neighbours 6 H at 1.95 Å
H ×8 at 0.1553 0.8447 0.3447; neighbours 3 Mg at 1.95 Å
Volume 27.0 Å³ per formula unit, formation energy -16 kcal/mol

---

# Crystal structures (±0.05 eV/atom)

ZnCu2O4
Space group I4_1/a (No. 88), 28 atoms in the conventional cell
Cell: a = 5.353 Å, c = 9.387 Å
Zn ×4; neighbours 4 O at 2.17 Å
Cu ×8; neighbours 4 O at 1.82 Å
O ×16; neighbours 2 Cu at 1.82 Å, 1 Zn at 2.17 Å
Volume 67.3 Å³ per formula unit, formation energy -0.862 eV/atom
Same arrangement of atoms: Cu2NiO4

---

Cu2CrVO4
Space group C2/m (No. 12), 16 atoms in the conventional cell
Cell: a = 11.537 Å, b = 2.977 Å, c = 5.208 Å, β = 99.22 °
V ×2; neighbours 6 O at 2.00–2.03 Å
Cr ×2; neighbours 6 O at 1.99 Å
Cu ×4; neighbours 2 O at 1.84 Å
O ×4; neighbours 1 Cu at 1.84 Å, 2 Cr at 1.99 Å, 1 V at 2.03 Å
O ×4; neighbours 1 Cu at 1.84 Å, 1 Cr at 1.99 Å, 2 V at 2.00 Å
Volume 88.3 Å³ per formula unit, formation energy -1.810 eV/atom

---

DyCuTe2
Space group P3m1 (No. 156), 4 atoms in the conventional cell
Cell: a = 4.331 Å, c = 6.850 Å
Dy ×1; neighbours 6 Te at 3.01–3.12 Å, 3 Cu at 3.59 Å, 6 Dy at 4.33 Å
Cu ×1; neighbours 4 Te at 2.60 Å, 3 Dy at 3.59 Å
Te ×1; neighbours 1 Cu at 2.60 Å, 3 Dy at 3.01 Å
Te ×1; neighbours 3 Cu at 2.60 Å, 3 Dy at 3.12 Å
Volume 111.3 Å³ per formula unit, formation energy -1.091 eV/atom
Same arrangement of atoms: YCuTe2, YAgTe2, TbCuTe2, DyAgTe2

---

ZnV4P6O24
Space group P-1 (No. 2), 35 atoms in the conventional cell
Cell: a = 6.120 Å, b = 8.083 Å, c = 9.273 Å, α = 109.35 °, β = 105.69 °, γ = 101.89 °
V ×2; neighbours 6 O at 1.79–2.07 Å
V ×2; neighbours 6 O at 1.81–2.12 Å
Zn ×1; neighbours 4 O at 2.00–2.03 Å
P ×2; neighbours 4 O at 1.50–1.58 Å
P ×2; neighbours 4 O at 1.48–1.57 Å
P ×2; neighbours 4 O at 1.47–1.57 Å
O ×2; neighbours 1 P at 1.48 Å, 1 Zn at 2.03 Å
O ×2; neighbours 1 P at 1.47 Å, 1 Zn at 2.00 Å
O ×2; neighbours 1 P at 1.50 Å, 1 V at 1.93 Å
O ×2; neighbours 1 P at 1.55 Å, 1 V at 1.85 Å
O ×2; neighbours 1 P at 1.57 Å, 2 V at 2.01–2.12 Å
O ×2; neighbours 1 P at 1.57 Å, 1 V at 1.81 Å
O ×2; neighbours 1 P at 1.52 Å, 1 V at 1.89 Å
O ×2; neighbours 1 P at 1.56 Å, 2 V at 2.01–2.07 Å
O ×2; neighbours 1 P at 1.58 Å, 1 V at 1.79 Å
O ×2; neighbours 1 P at 1.53 Å, 1 V at 1.83 Å
O ×2; neighbours 1 P at 1.53 Å, 1 V at 1.84 Å
O ×2; neighbours 1 P at 1.55 Å, 1 V at 1.98 Å
Volume 394.0 Å³ per formula unit, formation energy -2.417 eV/atom

---

DyRu2Zn20
Space group Fd-3m (No. 227), 184 atoms in the conventional cell
Cell: a = 14.151 Å
Dy ×8; neighbours 16 Zn at 3.06–3.13 Å
Zn ×48; neighbours 2 Ru at 2.51 Å, 10 Zn at 2.66–2.78 Å
Zn ×96; neighbours 10 Zn at 2.64–3.02 Å, 1 Ru at 2.74 Å, 1 Dy at 3.13 Å
Zn ×16; neighbours 12 Zn at 3.02 Å, 2 Dy at 3.06 Å
Ru ×16; neighbours 12 Zn at 2.51–2.74 Å
Volume 354.2 Å³ per formula unit, formation energy -0.208 eV/atom
Same arrangement of atoms: GdNi2Cd20, CePd2Cd20, ZrCo2Zn20, URh2Zn20

---

MgFe8O8F8
Space group Pm (No. 6), 25 atoms in the conventional cell
Cell: a = 9.536 Å, b = 3.027 Å, c = 9.686 Å, β = 90.80 °
Mg ×1; neighbours 4 F at 1.88–2.11 Å, 2 O at 2.02 Å
Fe ×1; neighbours 3 O at 1.90 Å, 3 F at 2.02–2.18 Å
Fe ×1; neighbours 6 O at 1.96–2.12 Å
Fe ×1; neighbours 3 O at 1.78–1.88 Å, 2 F at 2.16 Å
Fe ×1; neighbours 3 O at 1.85–1.93 Å, 3 F at 2.11–2.24 Å
Fe ×1; neighbours 3 O at 1.86–2.21 Å, 2 F at 2.09 Å
Fe ×1; neighbours 6 F at 1.93–2.23 Å
Fe ×1; neighbours 3 O at 1.83–2.07 Å, 3 F at 2.08–2.31 Å
Fe ×1; neighbours 3 O at 1.81–1.90 Å, 3 F at 2.09–2.13 Å
O ×1; neighbours 3 Fe at 1.78–1.98 Å
O ×1; neighbours 3 Fe at 1.90–1.93 Å
O ×1; neighbours 3 Fe at 1.88–1.91 Å
O ×1; neighbours 3 Fe at 1.85–2.01 Å
O ×1; neighbours 2 Mg at 2.02 Å, 3 Fe at 2.07–2.21 Å
O ×1; neighbours 3 Fe at 1.86–1.90 Å
O ×1; neighbours 3 Fe at 1.83–2.12 Å
O ×1; neighbours 3 Fe at 1.81–1.96 Å
F ×1; neighbours 1 Mg at 1.88 Å, 2 Fe at 2.16 Å
F ×1; neighbours 3 Fe at 1.93–2.24 Å
F ×1; neighbours 2 Mg at 2.11 Å, 2 Fe at 2.22 Å
F ×1; neighbours 3 Fe at 2.09–2.11 Å
F ×1; neighbours 3 Fe at 1.97–2.09 Å
F ×1; neighbours 1 Mg at 1.91 Å, 3 Fe at 2.23–2.31 Å
F ×1; neighbours 3 Fe at 2.02–2.13 Å
F ×1; neighbours 3 Fe at 2.08–2.18 Å
Volume 279.6 Å³ per formula unit, formation energy -2.110 eV/atom

---

Na3Mo2N5
Space group I4_1 (No. 80), 80 atoms in the conventional cell
Cell: a = 11.990 Å, c = 8.543 Å
Na ×8; neighbours 5 N at 2.45–2.64 Å
Na ×8; neighbours 3 N at 2.30–2.53 Å
Na ×4; neighbours 6 N at 2.53–2.88 Å
Na ×4; neighbours 4 N at 2.32–2.37 Å
Mo ×8; neighbours 4 N at 1.73–1.96 Å
Mo ×8; neighbours 4 N at 1.74–1.93 Å
N ×8; neighbours 1 Mo at 1.73 Å, 3 Na at 2.32–2.45 Å
N ×8; neighbours 1 Mo at 1.74 Å, 4 Na at 2.37–2.55 Å
N ×8; neighbours 2 Mo at 1.90 Å, 2 Na at 2.53–2.72 Å
N ×8; neighbours 2 Mo at 1.92–1.93 Å, 2 Na at 2.53–2.64 Å
N ×8; neighbours 2 Mo at 1.90–1.96 Å, 2 Na at 2.30–2.88 Å
Volume 153.5 Å³ per formula unit, formation energy -0.299 eV/atom
Same arrangement of atoms: Na3W2N5

---

Fe3Al
Space group Pm-3m (No. 221), 4 atoms in the conventional cell
Cell: a = 3.646 Å
Al ×1; neighbours 12 Fe at 2.58 Å
Fe ×3; neighbours 8 Fe at 2.58 Å, 4 Al at 2.58 Å
Volume 48.5 Å³ per formula unit, formation energy -0.147 eV/atom
Same arrangement of atoms: LiMg3, Pt3Bi, NiAg3, Sc3Hg